## Crystal structures (calculated, ±3 kJ/mol per atom)

### B84O11
Space group P1 (No. 1), 95 atoms in the conventional cell
Cell: a = 7.351 Å, b = 8.757 Å, c = 11.728 Å, α = 95.89 °, β = 91.18 °, γ = 112.31 °
B: neighbours 5 to 6 B at 1.66–1.85 Å, 0 to 1 O at 1.45–1.48 Å
O: neighbours 3 B at 1.45–1.48 Å
Volume 693.4 Å³ per formula unit, formation energy -5598 kJ/mol

---

### MgCo6O7F5
Space group Cm (No. 8), 38 atoms in the conventional cell
Cell: a = 8.055 Å, b = 6.088 Å, c = 8.665 Å, β = 92.05 °
Mg ×2 at 0.8036 0.5000 0.0150; neighbours 2 F at 1.82–1.86 Å, 2 O at 1.99 Å
Co ×2 at 0.4579 0.5000 0.0043; neighbours 3 O at 1.89 Å, 3 F at 1.98–2.20 Å
Co ×2 at 0.4860 0.5000 0.3374; neighbours 3 O at 1.86–1.95 Å, 3 F at 1.96–2.04 Å
Co ×2 at 0.4914 0.5000 0.6621; neighbours 2 O at 1.86 Å, 4 F at 1.94–2.13 Å
Co ×2 at 0.0945 0.5000 0.1789; neighbours 5 O at 1.77–2.08 Å
Co ×2 at 0.0460 0.5000 0.8220; neighbours 4 O at 1.85–1.96 Å, 1 F at 2.04 Å
Co ×2 at 0.9918 0.5000 0.4960; neighbours 4 O at 1.84–1.87 Å
O ×2 at 0.3143 0.5000 0.1725; neighbours 3 Co at 1.77–1.95 Å
O ×4 at 0.0028 0.6945 0.3341; neighbours 3 Co at 1.84–1.96 Å
O ×4 at 0.0012 0.6921 0.9964; neighbours 3 Co at 1.91–2.08 Å, 1 Mg at 1.99 Å
O ×4 at 0.9992 0.6947 0.6629; neighbours 3 Co at 1.85–1.87 Å
F ×2 at 0.2995 0.5000 0.8248; neighbours 3 Co at 1.98–2.13 Å
F ×2 at 0.3196 0.5000 0.4989; neighbours 2 Co at 1.94–1.97 Å
F ×2 at 0.6599 0.5000 0.1725; neighbours 1 Mg at 1.82 Å, 2 Co at 2.04–2.15 Å
F ×2 at 0.6613 0.5000 0.8416; neighbours 1 Mg at 1.86 Å, 2 Co at 2.03–2.20 Å
F ×2 at 0.6595 0.5000 0.5016; neighbours 2 Co at 1.96–1.98 Å
Volume 212.3 Å³ per formula unit, formation energy -2913 kJ/mol